## Relaxed crystal structure (computed, ±5 kJ/mol per atom)

NdZn3P3
Space group P6_3/mmc (No. 194), 14 atoms in the conventional cell
Cell: a = 4.020 Å, c = 19.913 Å
Nd ×2 at 0.0000 0.0000 0.5000; neighbours 6 P at 2.88 Å, 6 Zn at 3.47 Å, 6 Nd at 4.02 Å
Zn ×2 at 0.6667 0.3333 0.2500; neighbours 3 P at 2.32 Å
Zn ×4 at 0.6667 0.3333 0.6296; neighbours 4 P at 2.40–2.48 Å, 3 Nd at 3.47 Å
P ×4 at 0.6667 0.3333 0.0861; neighbours 3 Zn at 2.48 Å, 3 Nd at 2.88 Å
P ×2 at 0.6667 0.3333 0.7500; neighbours 5 Zn at 2.32–2.40 Å
Volume 139.3 Å³ per formula unit, formation energy -489 kJ/mol


## Crystal structures of Nd2Zn17 (±3 kcal/mol)

1) R-3m, 307.3 Å³ per formula unit, energy above the lowest 0.0 kcal/mol; a = 8.989 Å, c = 13.175 Å
   Nd (0.667, 0.333, 0.998): 19 Zn at 3.12–3.45 Å, 1 Nd at 4.33 Å
   Zn (0.504, 0.008, 0.847): 9 Zn at 2.56–2.86 Å, 3 Nd at 3.22–3.45 Å
   Zn (0.667, 0.333, 0.432): 13 Zn at 2.61–2.95 Å, 1 Nd at 3.12 Å
   Zn (0.167, 0.333, 0.833): 10 Zn at 2.58–2.74 Å, 2 Nd at 3.42 Å
   Zn (0.705, 0.000, 0.000): 10 Zn at 2.58–2.95 Å, 2 Nd at 3.19 Å
2) P6_3/mmc, 307.6 Å³ per formula unit, energy above the lowest 0.3 kcal/mol; a = 8.989 Å, c = 8.790 Å
   Nd (0.000, 0.000, 0.250): 18 Zn at 3.16–3.47 Å, 2 Nd at 4.39 Å
   Nd (0.333, 0.667, 0.750): 20 Zn at 3.10–3.40 Å
   Zn (0.333, 0.667, 0.398): 13 Zn at 2.60–2.95 Å, 1 Nd at 3.10 Å
   Zn (0.500, 0.500, 0.500): 10 Zn at 2.60–2.75 Å, 2 Nd at 3.40 Å
   Zn (0.330, 0.370, 0.250): 10 Zn at 2.60–2.95 Å, 2 Nd at 3.16–3.21 Å
   Zn (0.162, 0.838, 0.520): 9 Zn at 2.55–2.87 Å, 3 Nd at 3.24–3.47 Å


## Crystal structures of NdZr9O20 (±19 kJ/mol)

1) P-1, 330.6 Å³ per formula unit, energy above the lowest 38.6 kJ/mol
   Nd: 8 O at 2.27–2.29 Å
   Zr: 8 O at 2.16–2.22 Å
   O: 3 to 4 Zr at 2.16–2.22 Å, 0 to 1 Nd at 2.27–2.29 Å
2) P1, 336.7 Å³ per formula unit, energy above the lowest 0.0 kJ/mol
   Nd: 8 O at 2.19–2.40 Å
   Zr: 8 O at 2.06–2.41 Å
   O: 3 to 4 Zr at 2.06–2.41 Å, 0 to 1 Nd at 2.19–2.40 Å